Crystal structures of NbCr3 (computed, ±3 kJ/mol)

1) Fm-3m, 53.6 Å³ per formula unit, energy above the lowest 0.0 kJ/mol; a = 5.987 Å
   Nb (0.000, 0.500, 0.000): 14 Cr at 2.59–2.99 Å
   Cr (0.750, 0.250, 0.750): 10 Cr at 2.59–2.99 Å, 4 Nb at 2.59 Å
   Cr (0.000, 0.000, 0.000): 8 Cr at 2.59 Å, 6 Nb at 2.99 Å

2) I4/mmm, 55.1 Å³ per formula unit, energy above the lowest 99.4 kJ/mol; a = 3.515 Å, c = 8.926 Å
   Nb (0.000, 0.000, 0.000): 12 Cr at 2.49–2.84 Å, 4 Nb at 3.51 Å
   Cr (0.000, 0.000, 0.500): 4 Nb at 2.49 Å, 8 Cr at 2.84 Å
   Cr (0.000, 0.500, 0.250): 8 Cr at 2.49–2.84 Å, 4 Nb at 2.84 Å

3) P4/mmm, 54.0 Å³ per formula unit, energy above the lowest 8.7 kJ/mol; a = 4.236 Å, c = 3.008 Å
   Nb (0.500, 0.500, 0.000): 12 Cr at 2.60–3.00 Å, 2 Nb at 3.01 Å
   Cr (0.500, 0.000, 0.500): 4 Nb at 2.60 Å, 10 Cr at 2.60–3.01 Å
   Cr (0.000, 0.000, 0.000): 10 Cr at 2.60–3.01 Å, 4 Nb at 3.00 Å

---

Relaxed crystal structure (±0.03 eV per atom)

### Cr2NbV3P6O24
Space group P1 (No. 1), 36 atoms in the conventional cell
Cell: a = 8.446 Å, b = 8.452 Å, c = 8.569 Å, α = 91.72 °, β = 118.11 °, γ = 119.38 °
Nb ×1 at 0.2878 0.8551 0.1440; neighbours 6 O at 1.90–2.09 Å
V ×1 at 0.2796 0.3546 0.6386; neighbours 6 O at 1.92–2.11 Å
V ×1 at 0.7132 0.1446 0.8595; neighbours 6 O at 1.91–2.09 Å
V ×1 at 0.7195 0.6450 0.3595; neighbours 6 O at 1.93–2.08 Å
Cr ×1 at 0.9901 0.9977 0.9925; neighbours 6 O at 2.10–2.49 Å
Cr ×1 at 0.9975 0.5014 0.4999; neighbours 6 O at 2.11–2.37 Å
P ×1 at 0.2131 0.4435 0.9614; neighbours 4 O at 1.49–1.58 Å
P ×1 at 0.4918 0.7449 0.5420; neighbours 4 O at 1.50–1.57 Å
P ×1 at 0.8010 0.0448 0.2517; neighbours 4 O at 1.49–1.57 Å
P ×1 at 0.2076 0.9589 0.7483; neighbours 4 O at 1.50–1.59 Å
P ×1 at 0.5144 0.2588 0.4687; neighbours 4 O at 1.49–1.57 Å
P ×1 at 0.7835 0.5438 0.0342; neighbours 4 O at 1.49–1.59 Å
O ×1 at 0.6125 0.6839 0.5027; neighbours 1 P at 1.50 Å, 1 V at 1.93 Å
O ×1 at 0.8205 0.8900 0.3181; neighbours 1 P at 1.49 Å, 1 V at 1.93 Å
O ×1 at 0.4253 0.4889 0.1210; neighbours 1 P at 1.49 Å, 1 V at 1.98 Å
O ×1 at 0.0260 0.2489 0.9363; neighbours 1 P at 1.53 Å, 1 V at 2.06 Å, 1 Cr at 2.10 Å
O ×1 at 0.1898 0.6097 0.0086; neighbours 1 P at 1.58 Å, 1 Nb at 1.90 Å
O ×1 at 0.1863 0.4421 0.7728; neighbours 1 P at 1.52 Å, 1 V at 1.97 Å, 1 Cr at 2.37 Å
O ×1 at 0.6580 0.9106 0.7279; neighbours 1 P at 1.52 Å, 1 V at 1.97 Å, 1 Cr at 2.33 Å
O ×1 at 0.3027 0.5854 0.5484; neighbours 1 P at 1.53 Å, 1 V at 2.07 Å, 1 Cr at 2.12 Å
O ×1 at 0.4315 0.0045 0.8246; neighbours 1 P at 1.50 Å, 1 V at 1.92 Å
O ×1 at 0.9579 0.2400 0.4099; neighbours 1 P at 1.53 Å, 1 V at 2.11 Å, 1 Cr at 2.13 Å
O ×1 at 0.1673 0.9379 0.9119; neighbours 1 P at 1.59 Å, 1 Nb at 2.09 Å, 1 Cr at 2.16 Å
O ×1 at 0.6213 0.1940 0.6205; neighbours 1 P at 1.49 Å, 1 V at 1.96 Å
O ×1 at 0.3801 0.8083 0.3767; neighbours 1 P at 1.57 Å, 1 Nb at 1.90 Å
O ×1 at 0.8317 0.0579 0.0890; neighbours 1 P at 1.53 Å, 1 V at 2.09 Å, 1 Cr at 2.10 Å
O ×1 at 0.0366 0.7616 0.5890; neighbours 1 P at 1.54 Å, 1 V at 2.08 Å, 1 Cr at 2.12 Å
O ×1 at 0.5660 0.9898 0.1785; neighbours 1 P at 1.57 Å, 1 Nb at 1.90 Å
O ×1 at 0.6913 0.4169 0.4465; neighbours 1 P at 1.54 Å, 1 V at 2.03 Å, 1 Cr at 2.11 Å
O ×1 at 0.3469 0.0915 0.2735; neighbours 1 P at 1.57 Å, 1 Nb at 1.96 Å, 1 Cr at 2.49 Å
O ×1 at 0.8150 0.5644 0.2263; neighbours 1 P at 1.53 Å, 1 V at 1.94 Å, 1 Cr at 2.37 Å
O ×1 at 0.8255 0.3950 0.0027; neighbours 1 P at 1.51 Å, 1 V at 1.91 Å
O ×1 at 0.9749 0.7495 0.0625; neighbours 1 P at 1.59 Å, 1 Nb at 2.04 Å, 1 Cr at 2.16 Å
O ×1 at 0.5770 0.5097 0.8743; neighbours 1 P at 1.49 Å, 1 V at 1.98 Å
O ×1 at 0.1796 0.1136 0.6888; neighbours 1 P at 1.50 Å, 1 V at 1.94 Å
O ×1 at 0.3774 0.3127 0.4892; neighbours 1 P at 1.51 Å, 1 V at 1.92 Å
Volume 442.2 Å³ per formula unit, formation energy -90.98 eV per formula unit